Relaxed crystal structures (computed, from a machine-learned potential, ±0.05 eV per atom)

K2BaGe8O18
Space group P-3c1 (No. 165), 174 atoms in the conventional cell
Cell: a = 11.683 Å, c = 19.209 Å
K ×12 at 0.6620 0.9975 0.5403; neighbours 10 O at 2.67–3.54 Å
Ba ×6 at 0.3347 0.0000 0.2500; neighbours 10 O at 2.74–3.09 Å
Ge ×12 at 0.1451 0.6618 0.1496; neighbours 4 O at 1.72–1.78 Å
Ge ×12 at 0.1543 0.6663 0.3921; neighbours 4 O at 1.72–1.77 Å
Ge ×12 at 0.1782 0.0038 0.8728; neighbours 4 O at 1.74–1.79 Å
Ge ×4 at 0.3333 0.6667 0.0227; neighbours 6 O at 1.87 Å
Ge ×4 at 0.6667 0.3333 0.7274; neighbours 6 O at 1.84–1.88 Å
Ge ×2 at 0.0000 0.0000 0.2500; neighbours 6 O at 1.89 Å
Ge ×2 at 0.0000 0.0000 0.0000; neighbours 6 O at 1.90 Å
O ×12 at 0.1508 0.0668 0.4413; neighbours 2 Ge at 1.74–1.90 Å, 2 K at 2.67–3.39 Å
O ×12 at 0.9915 0.5168 0.1356; neighbours 2 Ge at 1.76 Å, 1 K at 2.83 Å, 1 Ba at 3.09 Å
O ×12 at 0.1193 0.3249 0.6728; neighbours 2 Ge at 1.78–1.79 Å, 1 Ba at 2.87 Å, 1 K at 3.54 Å
O ×12 at 0.7815 0.1051 0.0838; neighbours 2 Ge at 1.77 Å, 2 K at 2.71–2.78 Å
O ×12 at 0.5903 0.4068 0.7821; neighbours 2 Ge at 1.73–1.84 Å, 1 Ba at 2.74 Å
O ×12 at 0.3958 0.8183 0.9676; neighbours 2 Ge at 1.72–1.87 Å, 2 K at 2.78–2.88 Å
O ×12 at 0.7561 0.2727 0.1705; neighbours 2 Ge at 1.73–1.88 Å, 1 Ba at 2.98 Å
O ×12 at 0.5140 0.2437 0.9225; neighbours 2 Ge at 1.72–1.88 Å, 2 K at 2.85–3.43 Å
O ×12 at 0.9368 0.8497 0.6918; neighbours 2 Ge at 1.75–1.89 Å, 1 Ba at 2.83 Å
Volume 378.5 Å³ per formula unit, formation energy -63.17 eV per formula unit

---

Ba4LaGe3SbSe13
Space group P2_1/c (No. 14), 88 atoms in the conventional cell
Cell: a = 16.266 Å, b = 12.438 Å, c = 12.991 Å, β = 103.61 °
Ba ×4 at 0.1352 0.6846 0.3437; neighbours 10 Se at 3.32–4.22 Å
Ba ×4 at 0.4478 0.3229 0.0461; neighbours 8 Se at 3.32–3.43 Å
Ba ×4 at 0.7554 0.6694 0.2709; neighbours 9 Se at 3.26–4.18 Å
Ba ×4 at 0.6519 0.1740 0.8529; neighbours 8 Se at 3.22–3.57 Å
La ×4 at 0.1444 0.4764 0.0485; neighbours 8 Se at 3.02–3.18 Å
Ge ×4 at 0.8307 0.6171 0.5762; neighbours 4 Se at 2.30–2.39 Å
Ge ×4 at 0.0154 0.7675 0.5597; neighbours 4 Se at 2.30–2.36 Å
Ge ×4 at 0.6812 0.4101 0.0779; neighbours 4 Se at 2.32–2.37 Å
Sb ×4 at 0.4185 0.0176 0.8638; neighbours 4 Se at 2.58–3.03 Å
Se ×4 at 0.8192 0.4851 0.4497; neighbours 1 Ge at 2.30 Å, 3 Ba at 3.26–3.36 Å
Se ×4 at 0.5900 0.5091 0.1585; neighbours 1 Ge at 2.35 Å, 4 Ba at 3.32–3.39 Å
Se ×4 at 0.8203 0.0554 0.6651; neighbours 1 Ge at 2.32 Å, 1 La at 3.12 Å, 2 Ba at 3.32–3.39 Å
Se ×4 at 0.5840 0.9452 0.9394; neighbours 2 Sb at 2.61–2.79 Å, 3 Ba at 3.34–4.18 Å
Se ×4 at 0.0202 0.3807 0.3473; neighbours 2 Ge at 2.35–2.39 Å, 2 Ba at 3.94–4.22 Å
Se ×4 at 0.7613 0.7805 0.5160; neighbours 1 Ge at 2.37 Å, 1 La at 3.10 Å, 3 Ba at 3.35–3.45 Å
Se ×4 at 0.8364 0.2162 0.4079; neighbours 1 Ge at 2.36 Å, 1 La at 3.04 Å, 3 Ba at 3.22–3.43 Å
Se ×4 at 0.3384 0.9572 0.6014; neighbours 1 Ge at 2.35 Å, 1 La at 3.18 Å, 2 Ba at 3.43–3.57 Å
Se ×4 at 0.4459 0.2108 0.8078; neighbours 1 Sb at 2.58 Å, 4 Ba at 3.29–3.52 Å
Se ×4 at 0.2306 0.0578 0.7855; neighbours 1 Ge at 2.37 Å, 1 Sb at 3.03 Å, 1 La at 3.10 Å, 2 Ba at 3.49–3.55 Å
Se ×4 at 0.3502 0.7727 0.8972; neighbours 1 Ge at 2.37 Å, 4 Ba at 3.32–3.47 Å
Se ×4 at 0.9971 0.5689 0.1427; neighbours 1 Ge at 2.35 Å, 2 La at 3.02–3.15 Å, 1 Ba at 3.34 Å
Se ×4 at 0.9498 0.7758 0.3822; neighbours 1 Ge at 2.30 Å, 1 La at 3.17 Å, 2 Ba at 3.37–3.42 Å
Volume 638.6 Å³ per formula unit, formation energy -30.53 eV per formula unit

---

LiBaGe2
Space group Pnma (No. 62), 16 atoms in the conventional cell
Cell: a = 7.397 Å, b = 4.583 Å, c = 11.816 Å
Ba ×4 at 0.6346 0.2500 0.6400; neighbours 9 Ge at 3.36–3.58 Å, 5 Li at 3.52–3.93 Å, 6 Ba at 4.49–4.58 Å
Li ×4 at 0.6182 0.2500 0.9376; neighbours 5 Ge at 2.70–2.86 Å, 5 Ba at 3.52–3.93 Å
Ge ×4 at 0.9647 0.7500 0.6602; neighbours 2 Ge at 2.48–2.53 Å, 3 Li at 2.70–2.81 Å, 4 Ba at 3.36–3.52 Å
Ge ×4 at 0.8001 0.7500 0.8483; neighbours 2 Ge at 2.48–2.53 Å, 2 Li at 2.86 Å, 5 Ba at 3.38–3.58 Å
Volume 100.2 Å³ per formula unit, formation energy -2.34 eV per formula unit